## Crystal structures (computed, ±0.05 eV/atom)

AlHSO5
Space group C2/c (No. 15), 32 atoms in the conventional cell
Cell: a = 7.087 Å, b = 6.999 Å, c = 6.983 Å, β = 119.33 °
Al ×4 at 0.0000 0.5000 0.0000; neighbours 6 O at 1.85–1.93 Å
H ×4 at 0.0000 0.2764 0.2500; neighbours 1 O at 0.97 Å
S ×4 at 0.0000 0.8780 0.2500; neighbours 4 O at 1.46 Å
O ×8 at 0.6880 0.5037 0.3449; neighbours 1 S at 1.46 Å, 1 Al at 1.93 Å
O ×8 at 0.0007 0.7574 0.0785; neighbours 1 S at 1.47 Å, 1 Al at 1.88 Å
O ×4 at 0.0000 0.4143 0.2500; neighbours 1 H at 0.97 Å, 2 Al at 1.85 Å
Volume 75.5 Å³ per formula unit, formation energy -2.131 eV/atom

K2CdN12
Space group C2/m (No. 12), 30 atoms in the conventional cell
Cell: a = 14.326 Å, b = 3.782 Å, c = 8.484 Å, β = 93.05 °
K ×4 at 0.8467 0.5000 0.3304; neighbours 11 N at 2.78–3.52 Å
Cd ×2 at 0.5000 0.5000 0.0000; neighbours 6 N at 2.34–2.38 Å
N ×4 at 0.8994 0.5000 0.9847; neighbours 1 N at 1.20 Å, 2 Cd at 2.38 Å, 1 K at 3.07 Å
N ×4 at 0.8244 0.5000 0.9152; neighbours 2 N at 1.15–1.20 Å, 1 K at 3.52 Å
N ×4 at 0.7511 0.5000 0.8519; neighbours 1 N at 1.15 Å, 2 K at 2.78 Å
N ×4 at 0.9954 0.0000 0.2752; neighbours 1 N at 1.19 Å, 1 Cd at 2.34 Å, 2 K at 2.90 Å
N ×4 at 0.5697 0.5000 0.3452; neighbours 2 N at 1.17–1.19 Å, 2 K at 3.50 Å
N ×4 at 0.6418 0.5000 0.4160; neighbours 1 N at 1.17 Å, 3 K at 2.86–3.06 Å
Volume 229.5 Å³ per formula unit, formation energy 0.274 eV/atom

Mg3Nd4Co2
Space group P2/m (No. 10), 9 atoms in the conventional cell
Cell: a = 7.613 Å, b = 3.785 Å, c = 8.266 Å, β = 109.85 °
Nd ×2 at 0.3950 0.5000 0.1831; neighbours 4 Co at 2.93–2.99 Å, 6 Mg at 3.43–3.54 Å, 7 Nd at 3.68–4.93 Å
Nd ×2 at 0.0967 0.5000 0.7244; neighbours 2 Co at 2.72 Å, 6 Mg at 3.23–3.49 Å, 6 Nd at 3.50–4.07 Å
Mg ×2 at 0.2938 0.0000 0.5022; neighbours 1 Co at 3.11 Å, 1 Mg at 3.15 Å, 8 Nd at 3.33–3.54 Å
Mg ×1 at 0.0000 0.0000 0.0000; neighbours 2 Co at 3.08 Å, 8 Nd at 3.23–3.44 Å
Co ×2 at 0.6504 0.0000 0.1078; neighbours 1 Co at 2.38 Å, 6 Nd at 2.72–2.99 Å, 2 Mg at 3.08–3.11 Å
Volume 224.1 Å³ per formula unit, formation energy -0.123 eV/atom

---

## Crystal structures (±6 kJ/mol per atom)

### TiMoSb4
Space group Cm (No. 8), 12 atoms in the conventional cell
Cell: a = 10.124 Å, b = 3.581 Å, c = 8.209 Å, β = 120.15 °
Ti ×2 at 0.1518 0.0000 0.1908; neighbours 8 Sb at 2.80–2.94 Å, 1 Mo at 3.10 Å, 2 Ti at 3.58 Å
Sb ×2 at 0.3529 0.5000 0.4660; neighbours 3 Sb at 2.77–3.00 Å, 2 Ti at 2.80 Å, 1 Mo at 2.84 Å
Sb ×2 at 0.6516 0.5000 0.5402; neighbours 2 Mo at 2.76 Å, 3 Sb at 2.77–3.00 Å, 1 Ti at 2.87 Å
Sb ×2 at 0.4017 0.0000 0.1068; neighbours 2 Mo at 2.85 Å, 3 Ti at 2.89–2.94 Å, 3 Sb at 3.25 Å
Sb ×2 at 0.5938 0.0000 0.8871; neighbours 3 Mo at 2.86–2.95 Å, 2 Ti at 2.88 Å, 3 Sb at 3.25 Å
Mo ×2 at 0.8481 0.0000 0.8091; neighbours 8 Sb at 2.76–2.95 Å, 1 Ti at 3.10 Å, 2 Mo at 3.58 Å
Volume 128.7 Å³ per formula unit, formation energy −167 kJ/mol

### TbAuGa
Space group C2/m (No. 12), 12 atoms in the conventional cell
Cell: a = 10.366 Å, b = 4.438 Å, c = 7.071 Å, β = 131.72 °
Tb ×4 at 0.0396 0.5000 0.2992; neighbours 6 Au at 3.03–3.24 Å, 6 Ga at 3.08–3.26 Å, 6 Tb at 3.44–4.44 Å
Ga ×4 at 0.3409 0.5000 0.8962; neighbours 3 Au at 2.56–2.85 Å, 1 Ga at 2.57 Å, 6 Tb at 3.08–3.26 Å
Au ×4 at 0.1757 0.0000 0.7169; neighbours 3 Ga at 2.56–2.85 Å, 1 Au at 2.79 Å, 6 Tb at 3.03–3.24 Å
Volume 60.7 Å³ per formula unit, formation energy −247 kJ/mol

### Na2MnU2H8C12O28
Space group P-1 (No. 2), 53 atoms in the conventional cell
Cell: a = 6.422 Å, b = 7.837 Å, c = 12.727 Å, α = 75.73 °, β = 85.12 °, γ = 69.01 °
Na ×2 at 0.7485 0.8364 0.7871; neighbours 6 O at 2.30–2.95 Å
U ×2 at 0.7657 0.3381 0.8033; neighbours 10 O at 2.35–2.51 Å
Mn ×1 at 0.5000 0.0000 0.5000; neighbours 6 O at 2.15–2.23 Å
H ×2 at 0.9328 0.8497 0.5782; neighbours 1 O at 0.98 Å
H ×2 at 0.8337 0.0526 0.6013; neighbours 1 O at 0.98 Å
H ×2 at 0.7541 0.9949 0.3074; neighbours 1 O at 0.97 Å
H ×2 at 0.6691 0.2054 0.3170; neighbours 1 O at 0.97 Å
C ×2 at 0.3104 0.2493 0.7738; neighbours 2 O at 1.25 Å, 1 C at 1.53 Å
C ×2 at 0.2195 0.4557 0.7792; neighbours 2 O at 1.25 Å, 1 C at 1.53 Å
C ×2 at 0.8067 0.3830 0.5410; neighbours 2 O at 1.22–1.28 Å, 1 C at 1.54 Å
C ×2 at 0.7022 0.5856 0.5560; neighbours 2 O at 1.24–1.26 Å, 1 C at 1.54 Å
C ×2 at 0.5263 0.5909 0.9788; neighbours 2 O at 1.25 Å, 1 C at 1.54 Å
C ×2 at 0.9738 0.9311 0.9740; neighbours 2 O at 1.24 Å, 1 C at 1.54 Å
O ×2 at 0.1677 0.1753 0.7709; neighbours 1 C at 1.25 Å, 1 U at 2.49 Å
O ×2 at 0.0131 0.5265 0.7890; neighbours 1 C at 1.25 Å, 1 Na at 2.41 Å, 1 U at 2.50 Å
O ×2 at 0.3599 0.5343 0.7735; neighbours 1 C at 1.25 Å, 1 U at 2.51 Å
O ×2 at 0.5173 0.1715 0.7721; neighbours 1 C at 1.25 Å, 1 Na at 2.48 Å, 1 U at 2.50 Å
O ×2 at 0.8319 0.2596 0.6309; neighbours 1 C at 1.28 Å, 1 U at 2.39 Å
O ×2 at 0.6888 0.5978 0.6537; neighbours 1 C at 1.26 Å, 1 U at 2.35 Å, 1 Na at 2.95 Å
O ×2 at 0.6398 0.7186 0.4757; neighbours 1 C at 1.24 Å, 1 Mn at 2.15 Å
O ×2 at 0.8571 0.3533 0.4505; neighbours 1 C at 1.22 Å
O ×2 at 0.6353 0.6008 0.8923; neighbours 1 C at 1.25 Å, 1 Na at 2.30 Å, 1 U at 2.44 Å
O ×2 at 0.4577 0.7131 0.0327; neighbours 1 C at 1.25 Å, 1 U at 2.46 Å
O ×2 at 0.8885 0.9978 0.8808; neighbours 1 C at 1.26 Å, 1 Na at 2.36 Å, 1 U at 2.46 Å
O ×2 at 0.0190 0.7661 0.0274; neighbours 1 C at 1.24 Å, 1 U at 2.46 Å
O ×2 at 0.7978 0.9418 0.6002; neighbours 2 H at 0.98 Å, 1 Mn at 2.23 Å, 1 Na at 2.35 Å
O ×2 at 0.6948 0.0773 0.3573; neighbours 2 H at 0.97 Å, 1 Mn at 2.20 Å
Volume 579.6 Å³ per formula unit, formation energy −8265 kJ/mol

### CaNdMnTiO6
Space group P1 (No. 1), 20 atoms in the conventional cell
Cell: a = 5.435 Å, b = 5.575 Å, c = 7.529 Å, α = 89.61 °, β = 89.71 °, γ = 86.87 °
Ca ×1 at 0.5129 0.7024 0.2501; neighbours 9 O at 2.35–3.14 Å
Ca ×1 at 0.0027 0.2984 0.7502; neighbours 9 O at 2.34–3.15 Å
Nd ×1 at 0.9951 0.1980 0.2509; neighbours 10 O at 2.32–3.27 Å
Nd ×1 at 0.4862 0.8014 0.7499; neighbours 10 O at 2.35–3.22 Å
Ti ×1 at 0.9993 0.7458 0.0008; neighbours 6 O at 1.92–1.97 Å
Ti ×1 at 0.4983 0.2558 0.5008; neighbours 6 O at 1.92–2.01 Å
Mn ×1 at 0.9974 0.7470 0.4998; neighbours 6 O at 1.92–2.21 Å
Mn ×1 at 0.5001 0.2523 0.9996; neighbours 6 O at 1.91–2.19 Å
O ×1 at 0.0831 0.7728 0.2524; neighbours 1 Mn at 1.92 Å, 1 Ti at 1.96 Å, 2 Ca at 2.35–3.14 Å, 2 Nd at 2.39–3.27 Å
O ×1 at 0.1894 0.0254 0.9543; neighbours 1 Ti at 1.95 Å, 1 Mn at 2.19 Å, 1 Ca at 2.35 Å, 2 Nd at 2.51–2.63 Å
O ×1 at 0.2214 0.0615 0.5417; neighbours 1 Ti at 1.92 Å, 1 Mn at 2.21 Å, 1 Ca at 2.34 Å, 2 Nd at 2.53–2.61 Å
O ×1 at 0.2989 0.5436 0.9554; neighbours 1 Mn at 1.94 Å, 1 Ti at 1.96 Å, 1 Nd at 2.37 Å, 2 Ca at 2.67 Å
O ×1 at 0.2958 0.5501 0.5426; neighbours 1 Mn at 1.93 Å, 1 Ti at 1.95 Å, 1 Nd at 2.38 Å, 2 Ca at 2.65–2.67 Å
O ×1 at 0.4176 0.2753 0.2472; neighbours 1 Mn at 1.92 Å, 1 Ti at 1.96 Å, 2 Nd at 2.36–3.15 Å, 1 Ca at 2.46 Å
O ×1 at 0.5810 0.2257 0.7527; neighbours 1 Mn at 1.91 Å, 1 Ti at 1.95 Å, 2 Ca at 2.35–3.15 Å, 2 Nd at 2.45–3.22 Å
O ×1 at 0.7070 0.9537 0.4579; neighbours 1 Mn at 1.93 Å, 1 Ti at 2.01 Å, 1 Ca at 2.39 Å, 2 Nd at 2.63–2.66 Å
O ×1 at 0.7034 0.9582 0.0430; neighbours 1 Mn at 1.95 Å, 1 Ti at 1.97 Å, 1 Ca at 2.38 Å, 2 Nd at 2.65–2.68 Å
O ×1 at 0.7820 0.4380 0.4573; neighbours 1 Ti at 1.92 Å, 1 Mn at 2.16 Å, 1 Nd at 2.32 Å, 2 Ca at 2.55–2.61 Å
O ×1 at 0.8133 0.4696 0.0458; neighbours 1 Ti at 1.92 Å, 1 Mn at 2.17 Å, 1 Nd at 2.34 Å, 2 Ca at 2.55–2.61 Å
O ×1 at 0.9151 0.7249 0.7476; neighbours 1 Mn at 1.92 Å, 1 Ti at 1.97 Å, 2 Nd at 2.35–3.16 Å, 1 Ca at 2.40 Å
Volume 113.9 Å³ per formula unit, formation energy −3099 kJ/mol

### Zr2Al3C4
Space group P6_3/mmc (No. 194), 18 atoms in the conventional cell
Cell: a = 3.336 Å, c = 22.166 Å
Zr ×4 at 0.3333 0.6667 0.0585; neighbours 6 C at 2.32–2.47 Å, 3 Al at 2.95 Å, 9 Zr at 3.23–3.34 Å
Al ×4 at 0.0000 0.0000 0.3406; neighbours 4 C at 2.01–2.05 Å, 3 Al at 2.78 Å, 3 Zr at 2.95 Å
Al ×2 at 0.6667 0.3333 0.2500; neighbours 3 C at 1.93 Å, 6 Al at 2.78 Å
C ×4 at 0.6667 0.3333 0.3718; neighbours 3 Al at 2.05 Å, 3 Zr at 2.47 Å
C ×2 at 0.0000 0.0000 0.0000; neighbours 6 Zr at 2.32 Å
C ×2 at 0.0000 0.0000 0.2500; neighbours 5 Al at 1.93–2.01 Å
Volume 106.8 Å³ per formula unit, formation energy −562 kJ/mol

### CoH12Cl2O6
Space group C2/m (No. 12), 42 atoms in the conventional cell
Cell: a = 10.335 Å, b = 6.980 Å, c = 6.545 Å, β = 122.32 °
Co ×2 at 0.5000 0.5000 0.0000; neighbours 4 O at 2.08 Å, 2 Cl at 2.44 Å
H ×4 at 0.3184 0.5000 0.4514; neighbours 1 O at 0.97 Å
H ×4 at 0.7647 0.5000 0.8298; neighbours 1 O at 0.97 Å
H ×8 at 0.8933 0.3055 0.7165; neighbours 1 O at 0.98 Å
H ×8 at 0.0566 0.7283 0.7678; neighbours 1 O at 0.97 Å
Cl ×4 at 0.2246 0.5000 0.8307; neighbours 1 Co at 2.44 Å
O ×4 at 0.2184 0.5000 0.3031; neighbours 2 H at 0.97 Å
O ×8 at 0.9672 0.2043 0.7451; neighbours 2 H at 0.97 Å, 1 Co at 2.08 Å
Volume 199.5 Å³ per formula unit, formation energy −2294 kJ/mol